Relaxed crystal structures (calculated, from a machine-learned potential, ±0.03 eV/atom)

K3ScF6
Space group Fm-3m (No. 225), 40 atoms in the conventional cell
Cell: a = 8.908 Å
K ×8; neighbours 12 F at 3.16 Å
K ×4; neighbours 6 F at 2.46 Å
Sc ×4; neighbours 6 F at 2.00 Å
F ×24; neighbours 1 Sc at 2.00 Å, 5 K at 2.46–3.16 Å
Volume 176.7 Å³ per formula unit, formation energy -3.529 eV/atom
Same arrangement of atoms: Rb3LuF6, K3GaCl6, Sr3MoO6, Rb3TlCl6

---

K5Sc3F14
Space group P4/mnc (No. 128), 44 atoms in the conventional cell
Cell: a = 7.768 Å, c = 11.840 Å
K ×2; neighbours 8 F at 2.87 Å
K ×8; neighbours 8 F at 2.56–3.17 Å
Sc ×2; neighbours 6 F at 2.00–2.02 Å
Sc ×4; neighbours 6 F at 2.00–2.04 Å
F ×8; neighbours 2 Sc at 2.02–2.04 Å, 2 K at 3.17 Å
F ×4; neighbours 1 Sc at 2.00 Å, 4 K at 2.93 Å
F ×16; neighbours 1 Sc at 2.00 Å, 3 K at 2.56–2.87 Å
Volume 357.2 Å³ per formula unit, formation energy -3.767 eV/atom
Same arrangement of atoms: Na5Al3H14